Polymorphs of TiSO5 (computed, ±7 meV/atom)

A) Cc, 82.7 Å³ per formula unit, relative energy 0 meV/atom
   Ti: 6 O at 1.67–2.20 Å
   S: 4 O at 1.44–1.48 Å
   O: 0 to 1 S at 1.44–1.48 Å, 1 to 2 Ti at 1.67–2.20 Å

B) P1, 89.8 Å³ per formula unit, relative energy 5 meV/atom
   Ti: 6 O at 1.68–2.26 Å
   S: 4 O at 1.44–1.48 Å
   O: 0 to 1 S at 1.44–1.48 Å, 1 to 2 Ti at 1.68–2.26 Å

C) Pna2_1, 92.3 Å³ per formula unit, relative energy 11 meV/atom
   Ti: 6 O at 1.68–2.20 Å
   S: 4 O at 1.45–1.48 Å
   O: 0 to 1 S at 1.45–1.48 Å, 1 to 2 Ti at 1.68–2.20 Å

* * *

Lowest-energy products of mixtures of solids, 0 K

TiS2 + PtS2: no products of lower energy found
CoO + Ac2O3: no products of lower energy found
CdBr2 + 2 K -> Cd + 2 KBr   −112 ± 2 kcal/mol
SrCl2 + Sc: no products of lower energy found

* * *

Bond lengths by coordination number

{"bond": "Ti–S", "neighbours": "6", "average length, median (Å)": "2.45", "average length, middle 80% (Å)": "2.42–2.52", "crystals": "211", "example": "MgTi4S8"}
{"bond": "Zr–S", "neighbours": "6", "average length, median (Å)": "2.56", "average length, middle 80% (Å)": "2.53–2.61", "crystals": "65", "example": "NaYZrS4"}
{"bond": "Hf–S", "neighbours": "6", "average length, median (Å)": "2.53", "average length, middle 80% (Å)": "2.50–2.57", "crystals": "34", "example": "BaHfS3"}